# Relaxed crystal structures (computed, ±1.2 kcal/mol per atom)

### Na3MnO3
Space group P2_1/c (No. 14), 28 atoms in the conventional cell
Cell: a = 5.736 Å, b = 12.344 Å, c = 6.289 Å, β = 122.03 °
Na ×4 at 0.4298 0.7224 0.6382
Na ×4 at 0.4654 0.9848 0.7459
Na ×4 at 0.9476 0.1023 0.7945
Mn ×4 at 0.9016 0.8416 0.6648
O ×4 at 0.5339 0.8697 0.4918
O ×4 at 0.8150 0.4347 0.6165
O ×4 at 0.0573 0.2312 0.5732
Volume 94.4 Å³ per formula unit, formation energy -280 kcal/mol

---

### KTlI3
Space group Fm-3m (No. 225), 40 atoms in the conventional cell
Cell: a = 12.149 Å
K ×8 at 0.7500 0.2500 0.2500
Tl ×4 at 0.0000 0.0000 0.5000
Tl ×4 at 0.0000 0.5000 0.5000
I ×24 at 0.7430 0.0000 0.5000
Volume 224.1 Å³ per formula unit, formation energy -93 kcal/mol

---

### EuPtIn
Space group Pnma (No. 62), 12 atoms in the conventional cell
Cell: a = 7.389 Å, b = 4.487 Å, c = 8.324 Å
Eu ×4 at 0.4702 0.2500 0.3218
In ×4 at 0.6472 0.7500 0.0654
Pt ×4 at 0.7746 0.7500 0.3790
Volume 69.0 Å³ per formula unit, formation energy -59 kcal/mol

---

### BaPrEuNbO6
Space group F-43m (No. 216), 40 atoms in the conventional cell
Cell: a = 8.529 Å
Ba ×4 at 0.7500 0.7500 0.7500
Pr ×4 at 0.0000 0.5000 0.5000
Eu ×4 at 0.7500 0.7500 0.2500
Nb ×4 at 0.5000 0.0000 0.0000
O ×24 at 0.2681 0.5000 0.5000
Volume 155.1 Å³ per formula unit, formation energy -753 kcal/mol

---

### SrFeP2O7
Space group P2_1/c (No. 14), 44 atoms in the conventional cell
Cell: a = 5.342 Å, b = 8.226 Å, c = 13.690 Å, β = 112.66 °
Sr ×4 at 0.9353 0.1615 0.2215
Fe ×4 at 0.5733 0.1489 0.8942
P ×4 at 0.2049 0.3003 0.5184
P ×4 at 0.4127 0.4639 0.1641
O ×4 at 0.2826 0.3803 0.2321
O ×4 at 0.9368 0.3322 0.5291
O ×4 at 0.2846 0.1141 0.5483
O ×4 at 0.1979 0.3162 0.4070
O ×4 at 0.6739 0.3597 0.8491
O ×4 at 0.5671 0.9018 0.9022
O ×4 at 0.7153 0.4402 0.2056
Volume 138.8 Å³ per formula unit, formation energy -689 kcal/mol

---

### NiMoO4
Space group P2/c (No. 13), 12 atoms in the conventional cell
Cell: a = 4.569 Å, b = 5.657 Å, c = 4.852 Å, β = 90.77 °
Ni ×2 at 0.0000 0.3376 0.2500
Mo ×2 at 0.5000 0.8148 0.2500
O ×4 at 0.2423 0.3790 0.9050
O ×4 at 0.2783 0.8923 0.9329
Volume 62.7 Å³ per formula unit, formation energy -247 kcal/mol

* * *

# Relaxed crystal structure (±0.05 eV/atom)

### ScPd2Ge
Space group Cm (No. 8), 8 atoms in the conventional cell
Cell: a = 8.905 Å, b = 3.571 Å, c = 4.308 Å, β = 111.15 °
Sc ×2 at 0.3704 0.5000 0.7659; neighbours 8 Pd at 2.67–3.27 Å, 4 Ge at 2.84–2.96 Å, 2 Sc at 3.57 Å
Ge ×2 at 0.6126 0.5000 0.4436; neighbours 7 Pd at 2.57–2.92 Å, 4 Sc at 2.84–2.96 Å
Pd ×2 at 0.6261 0.0000 0.9883; neighbours 4 Sc at 2.67–3.27 Å, 4 Ge at 2.69–2.92 Å, 4 Pd at 2.88–2.94 Å
Pd ×2 at 0.3907 0.0000 0.3022; neighbours 3 Ge at 2.57–2.76 Å, 4 Sc at 2.73–2.87 Å, 4 Pd at 2.88–2.94 Å
Volume 63.9 Å³ per formula unit, formation energy -0.791 eV/atom